## Crystal structures (computed, machine-learned potential, ±5 kJ/mol per atom)

Nd3Os
Space group Pnma (No. 62), 16 atoms in the conventional cell
Cell: a = 7.399 Å, b = 9.417 Å, c = 6.412 Å
Nd ×8 at 0.1757 0.0634 0.8363
Nd ×4 at 0.0411 0.2500 0.3710
Os ×4 at 0.3852 0.2500 0.5478
Volume 111.7 Å³ per formula unit, formation energy -45 kJ/mol

SmGa2S4
Space group Cccm (No. 66), 28 atoms in the conventional cell
Cell: a = 5.995 Å, b = 10.296 Å, c = 10.359 Å
Sm ×4 at 0.0000 0.0000 0.2500
Ga ×8 at 0.0014 0.7362 0.0000
S ×8 at 0.7685 0.9166 0.0000
S ×8 at 0.2500 0.2500 0.3330
Volume 159.9 Å³ per formula unit, formation energy -924 kJ/mol

Cu2ScO4
Space group C2/c (No. 15), 28 atoms in the conventional cell
Cell: a = 7.471 Å, b = 9.329 Å, c = 5.383 Å, β = 132.97 °
Sc ×4 at 0.0000 0.3737 0.7500
Cu ×4 at 0.5000 0.5000 0.0000
Cu ×4 at 0.7500 0.2500 0.0000
O ×8 at 0.1958 0.5730 0.0899
O ×8 at 0.6614 0.3187 0.2189
Volume 68.6 Å³ per formula unit, formation energy -1254 kJ/mol

Sr5Ca3Mn7FeO24
Space group P1 (No. 1), 40 atoms in the conventional cell
Cell: a = 7.539 Å, b = 7.542 Å, c = 7.550 Å, α = 90.25 °, β = 90.06 °, γ = 90.05 °
Sr ×1 at 0.2497 0.2527 0.7578
Sr ×1 at 0.2497 0.2547 0.2549
Sr ×1 at 0.7506 0.2432 0.7481
Sr ×1 at 0.7507 0.2438 0.2481
Sr ×1 at 0.7505 0.7478 0.7409
Ca ×1 at 0.2496 0.7576 0.7627
Ca ×1 at 0.2494 0.7601 0.2526
Ca ×1 at 0.7507 0.7397 0.2387
Mn ×1 at 0.0009 0.9963 0.4992
Mn ×1 at 0.0010 0.5023 0.0015
Mn ×1 at 0.0013 0.5035 0.4990
Mn ×1 at 0.4995 0.9975 0.0021
Mn ×1 at 0.4994 0.9963 0.4988
Mn ×1 at 0.4992 0.5022 0.0017
Mn ×1 at 0.4990 0.5035 0.4990
Fe ×1 at 0.0009 0.9980 0.0020
O ×1 at 0.2512 0.0115 0.9900
O ×1 at 0.2501 0.9599 0.5113
O ×1 at 0.2503 0.4856 0.0241
O ×1 at 0.2499 0.5339 0.4694
O ×1 at 0.7490 0.9759 0.0153
O ×1 at 0.7495 0.0232 0.4932
O ×1 at 0.7496 0.5217 0.9785
O ×1 at 0.7497 0.4769 0.5237
O ×1 at 0.9850 0.2510 0.9857
O ×1 at 0.0253 0.2508 0.5143
O ×1 at 0.0227 0.7486 0.0219
O ×1 at 0.9671 0.7499 0.4724
O ×1 at 0.5161 0.2501 0.9807
O ×1 at 0.4743 0.2505 0.5184
O ×1 at 0.4770 0.7497 0.0288
O ×1 at 0.5326 0.7502 0.4679
O ×1 at 0.9950 0.9799 0.7494
O ×1 at 0.0148 0.0131 0.2519
O ×1 at 0.0287 0.5257 0.7481
O ×1 at 0.9731 0.4871 0.2488
O ×1 at 0.5051 0.9741 0.7506
O ×1 at 0.4844 0.0194 0.2512
O ×1 at 0.4712 0.5298 0.7485
O ×1 at 0.5264 0.4823 0.2488
Volume 429.3 Å³ per formula unit, formation energy -9552 kJ/mol

MgMn6O7F5
Space group P1 (No. 1), 19 atoms in the conventional cell
Cell: a = 5.081 Å, b = 5.758 Å, c = 8.007 Å, α = 80.58 °, β = 79.82 °, γ = 80.98 °
Mg ×1 at 0.5034 0.3304 0.6691
Mn ×1 at 0.5070 0.5214 0.0206
Mn ×1 at 0.5178 0.8237 0.6652
Mn ×1 at 0.4807 0.1429 0.2950
Mn ×1 at 0.9911 0.3579 0.6746
Mn ×1 at 0.9728 0.6629 0.3296
Mn ×1 at 0.0208 0.0067 0.9946
O ×1 at 0.8191 0.4230 0.4819
O ×1 at 0.7048 0.2159 0.0910
O ×1 at 0.6854 0.5137 0.7931
O ×1 at 0.6890 0.8884 0.4074
O ×1 at 0.2874 0.4525 0.2349
O ×1 at 0.3017 0.7902 0.9153
O ×1 at 0.1846 0.2542 0.8532
F ×1 at 0.7610 0.0534 0.7346
F ×1 at 0.8180 0.7383 0.0944
F ×1 at 0.3048 0.1606 0.5416
F ×1 at 0.2543 0.6082 0.5845
F ×1 at 0.1823 0.9366 0.2358
Volume 225.5 Å³ per formula unit, formation energy -4259 kJ/mol

GaSb2N3
Space group C2/c (No. 15), 48 atoms in the conventional cell
Cell: a = 5.579 Å, b = 9.983 Å, c = 14.241 Å, β = 96.46 °
Ga ×8 at 0.1941 0.4539 0.1720
Sb ×8 at 0.7885 0.1357 0.4264
Sb ×8 at 0.6822 0.3119 0.1426
N ×4 at 0.0000 0.3412 0.2500
N ×8 at 0.5554 0.1216 0.1397
N ×8 at 0.7587 0.1585 0.5687
N ×4 at 0.5000 0.4090 0.2500
Volume 98.5 Å³ per formula unit, formation energy 131 kJ/mol